## Relaxed crystal structures (calculated, ±0.05 eV per atom)

RbBiGeS4
Space group P2_1/c (No. 14), 28 atoms in the conventional cell
Cell: a = 6.575 Å, b = 6.823 Å, c = 17.768 Å, β = 108.64 °
Rb ×4 at 0.7151 0.2562 0.9648; neighbours 8 S at 3.29–3.58 Å
Ge ×4 at 0.7968 0.7275 0.8439; neighbours 4 S at 2.18–2.23 Å
Bi ×4 at 0.7652 0.3168 0.7184; neighbours 7 S at 2.64–3.32 Å
S ×4 at 0.0204 0.0187 0.3689; neighbours 1 Ge at 2.18 Å, 2 Bi at 2.89–3.32 Å, 2 Rb at 3.39–3.42 Å
S ×4 at 0.4155 0.2595 0.5832; neighbours 1 Ge at 2.20 Å, 1 Bi at 2.77 Å, 3 Rb at 3.31–3.58 Å
S ×4 at 0.0010 0.5081 0.3584; neighbours 1 Ge at 2.21 Å, 2 Bi at 2.64–3.32 Å, 2 Rb at 3.53–3.56 Å
S ×4 at 0.5946 0.8274 0.2183; neighbours 1 Ge at 2.23 Å, 2 Bi at 2.67–3.09 Å, 1 Rb at 3.29 Å
Volume 188.8 Å³ per formula unit, formation energy -4.98 eV per formula unit

---

Ge2Bi2Te5
Space group P-3m1 (No. 164), 9 atoms in the conventional cell
Cell: a = 4.276 Å, c = 17.094 Å
Ge ×2 at 0.3333 0.6667 0.0982; neighbours 6 Te at 2.95–2.99 Å
Bi ×2 at 0.0000 0.0000 0.3171; neighbours 6 Te at 3.04–3.25 Å
Te ×2 at 0.3333 0.6667 0.4210; neighbours 3 Bi at 3.04 Å
Te ×2 at 0.3333 0.6667 0.8068; neighbours 3 Ge at 2.95 Å, 3 Bi at 3.25 Å
Te ×1 at 0.0000 0.0000 0.0000; neighbours 6 Ge at 2.99 Å
Volume 270.7 Å³ per formula unit, formation energy -1.05 eV per formula unit

---

GeBi4Te7
Space group P-3m1 (No. 164), 12 atoms in the conventional cell
Cell: a = 4.337 Å, c = 23.738 Å
Ge ×1 at 0.0000 0.0000 0.0000; neighbours 6 Te at 2.98 Å
Bi ×2 at 0.3333 0.6667 0.8443; neighbours 6 Te at 3.05–3.25 Å
Bi ×2 at 0.6667 0.3333 0.4141; neighbours 6 Te at 3.05–3.23 Å
Te ×2 at 0.6667 0.3333 0.9318; neighbours 3 Ge at 2.98 Å, 3 Bi at 3.25 Å
Te ×1 at 0.0000 0.0000 0.5000; neighbours 6 Bi at 3.23 Å
Te ×2 at 0.0000 0.0000 0.7707; neighbours 3 Bi at 3.05 Å
Te ×2 at 0.3333 0.6667 0.3404; neighbours 3 Bi at 3.05 Å
Volume 386.6 Å³ per formula unit, formation energy -1.82 eV per formula unit

---

GeBi2Te4
Space group R-3m (No. 166), 21 atoms in the conventional cell
Cell: a = 4.310 Å, c = 40.819 Å
Ge ×3 at 0.0000 0.0000 0.0000; neighbours 6 Te at 2.97 Å
Bi ×6 at 0.3333 0.6667 0.0912; neighbours 6 Te at 3.05–3.26 Å
Te ×6 at 0.0000 0.0000 0.1343; neighbours 3 Bi at 3.05 Å
Te ×6 at 0.0000 0.0000 0.2936; neighbours 3 Ge at 2.97 Å, 3 Bi at 3.26 Å
Volume 218.9 Å³ per formula unit, formation energy -0.96 eV per formula unit

---

Ge2Bi2Te5
Space group R3m (No. 160), 27 atoms in the conventional cell
Cell: a = 4.228 Å, c = 53.094 Å
Ge ×3 at 0.3333 0.6667 0.7588; neighbours 3 Te at 2.82 Å
Ge ×3 at 0.6667 0.3333 0.8253; neighbours 3 Te at 2.83 Å
Bi ×3 at 0.0000 0.0000 0.8980; neighbours 6 Te at 3.07–3.18 Å
Bi ×3 at 0.3333 0.6667 0.9771; neighbours 6 Te at 3.03–3.26 Å
Te ×3 at 0.6667 0.3333 0.9363; neighbours 6 Bi at 3.18–3.26 Å
Te ×3 at 0.0000 0.0000 0.7984; neighbours 3 Ge at 2.83 Å
Te ×3 at 0.3333 0.6667 0.8629; neighbours 3 Bi at 3.07 Å
Te ×3 at 0.3333 0.6667 0.6774; neighbours 3 Bi at 3.03 Å
Te ×3 at 0.6667 0.3333 0.7324; neighbours 3 Ge at 2.82 Å
Volume 274.0 Å³ per formula unit, formation energy -0.95 eV per formula unit

---

Li3BiH8O7
Space group P-1 (No. 2), 38 atoms in the conventional cell
Cell: a = 6.375 Å, b = 6.939 Å, c = 8.004 Å, α = 84.08 °, β = 87.78 °, γ = 65.20 °
Li ×2 at 0.9775 0.3123 0.6265; neighbours 4 O at 1.99–2.11 Å
Li ×2 at 0.6454 0.8571 0.6165; neighbours 4 O at 1.94–2.15 Å
Li ×2 at 0.8172 0.1171 0.4108; neighbours 5 O at 1.87–2.25 Å
Bi ×2 at 0.5530 0.6206 0.3225; neighbours 5 O at 2.08–2.44 Å
H ×2 at 0.0444 0.3096 0.9651; neighbours 1 O at 0.99 Å
H ×2 at 0.0063 0.3402 0.2801; neighbours 1 O at 0.97 Å
H ×2 at 0.6966 0.9566 0.2519; neighbours 1 O at 0.97 Å
H ×2 at 0.6082 0.8073 0.9063; neighbours 1 O at 0.97 Å
H ×2 at 0.8500 0.5237 0.8839; neighbours 1 O at 0.99 Å
H ×2 at 0.8386 0.0101 0.7422; neighbours 1 O at 0.97 Å
H ×2 at 0.7395 0.0062 0.9819; neighbours 1 O at 0.99 Å
H ×2 at 0.7779 0.2133 0.9942; neighbours 1 O at 0.98 Å
O ×2 at 0.7608 0.7955 0.8728; neighbours 1 H at 0.97 Å, 1 Li at 2.15 Å
O ×2 at 0.9120 0.3716 0.3803; neighbours 1 H at 0.97 Å, 2 Li at 2.00–2.08 Å, 1 Bi at 2.24 Å
O ×2 at 0.6826 0.8959 0.3640; neighbours 1 H at 0.97 Å, 4 Li at 2.03–2.12 Å, 1 Bi at 2.43 Å
O ×2 at 0.9170 0.3673 0.8816; neighbours 2 H at 0.99 Å, 1 Li at 2.11 Å
O ×2 at 0.8363 0.1043 0.6440; neighbours 1 H at 0.97 Å, 3 Li at 1.87–2.16 Å, 1 Bi at 2.44 Å
O ×2 at 0.5486 0.6347 0.5808; neighbours 2 Li at 1.94–2.25 Å, 2 Bi at 2.08–2.19 Å
O ×2 at 0.7105 0.1227 0.0532; neighbours 2 H at 0.98 Å
Volume 159.8 Å³ per formula unit, formation energy -26.51 eV per formula unit

* * *

## Relaxed crystal structures (±5 kJ/mol per atom)

BiHP4O12
Space group P-1 (No. 2), 36 atoms in the conventional cell
Cell: a = 7.029 Å, b = 8.581 Å, c = 8.820 Å, α = 98.58 °, β = 112.02 °, γ = 108.54 °
Bi ×2 at 0.9023 0.7378 0.7382; neighbours 7 O at 2.30–2.55 Å
P ×2 at 0.6114 0.2890 0.5801; neighbours 4 O at 1.49–1.59 Å
P ×2 at 0.5677 0.1276 0.8389; neighbours 4 O at 1.47–1.58 Å
P ×2 at 0.7904 0.8041 0.1059; neighbours 4 O at 1.48–1.61 Å
P ×2 at 0.9161 0.6115 0.3391; neighbours 4 O at 1.48–1.60 Å
H ×2 at 0.5245 0.1467 0.2346; neighbours 1 O at 0.98 Å
O ×2 at 0.8221 0.2629 0.5758; neighbours 2 P at 1.58–1.60 Å
O ×2 at 0.6804 0.4590 0.7020; neighbours 1 P at 1.49 Å, 1 Bi at 2.30 Å
O ×2 at 0.5576 0.7585 0.6021; neighbours 1 P at 1.49 Å, 1 Bi at 2.34 Å
O ×2 at 0.5163 0.1377 0.6515; neighbours 2 P at 1.58–1.59 Å
O ×2 at 0.1172 0.5718 0.6949; neighbours 1 P at 1.48 Å, 1 Bi at 2.47 Å
O ×2 at 0.1782 0.3177 0.5559; neighbours 1 P at 1.49 Å, 1 Bi at 2.37 Å
O ×2 at 0.1771 0.3584 0.8447; neighbours 2 P at 1.58–1.60 Å
O ×2 at 0.2465 0.2148 0.0738; neighbours 1 P at 1.48 Å, 1 Bi at 2.32 Å
O ×2 at 0.0386 0.0339 0.7557; neighbours 1 P at 1.48 Å, 1 Bi at 2.37 Å
O ×2 at 0.4529 0.2311 0.9026; neighbours 2 P at 1.55–1.61 Å
O ×2 at 0.4242 0.9362 0.8091; neighbours 1 H at 0.98 Å, 1 P at 1.55 Å
O ×2 at 0.1912 0.8043 0.0460; neighbours 1 P at 1.47 Å, 1 Bi at 2.55 Å
Volume 222.6 Å³ per formula unit, formation energy -3776 kJ/mol

BiHSe2O6
Space group Cc (No. 9), 40 atoms in the conventional cell
Cell: a = 5.580 Å, b = 6.737 Å, c = 15.142 Å, β = 90.28 °
Bi ×4 at 0.7470 0.2889 0.0898; neighbours 6 O at 2.17–2.92 Å
H ×4 at 0.6602 0.6473 0.8010; neighbours 1 O at 0.99 Å
Se ×4 at 0.2327 0.2552 0.9402; neighbours 3 O at 1.67–1.75 Å
Se ×4 at 0.2261 0.3810 0.2211; neighbours 3 O at 1.69–1.74 Å
O ×4 at 0.9958 0.1496 0.9916; neighbours 1 Se at 1.69 Å, 1 Bi at 2.25 Å
O ×4 at 0.9594 0.6511 0.9960; neighbours 1 Se at 1.67 Å, 1 Bi at 2.33 Å
O ×4 at 0.7468 0.5879 0.8519; neighbours 1 H at 0.99 Å, 1 Se at 1.75 Å
O ×4 at 0.0185 0.2041 0.2009; neighbours 1 Se at 1.69 Å, 1 Bi at 2.33 Å
O ×4 at 0.2167 0.4731 0.1139; neighbours 1 Se at 1.74 Å, 2 Bi at 2.17–2.92 Å
O ×4 at 0.9858 0.7533 0.2174; neighbours 1 Se at 1.69 Å, 1 Bi at 2.44 Å
Volume 142.3 Å³ per formula unit, formation energy -995 kJ/mol

HfBi3
Space group I4/mmm (No. 139), 8 atoms in the conventional cell
Cell: a = 4.552 Å, c = 10.366 Å
Hf ×2 at 0.5000 0.5000 0.5000; neighbours 12 Bi at 3.22–3.45 Å
Bi ×4 at 0.0000 0.5000 0.2500; neighbours 8 Bi at 3.22–3.45 Å, 4 Hf at 3.45 Å
Bi ×2 at 0.5000 0.5000 0.0000; neighbours 4 Hf at 3.22 Å, 8 Bi at 3.45 Å
Volume 107.4 Å³ per formula unit, formation energy 57 kJ/mol
Same arrangement of atoms: K3Ce, ScPb3